# Mixtures of solids and their lowest-energy products at 0 K (calculated, machine-learned potential)

Tl2O3 + 2 Bi → 2 Tl + Bi2O3   -1.69 ± 0.14 eV
CuF2 + EuF3: no products of lower energy found
La2S3 + HgS: no products of lower energy found
HgI2 + TmI3: no products of lower energy found
DyI3 + Y → Dy + YI3   -0.49 ± 0.1 eV
CeCl3 + WCl6: no products of lower energy found
ThCl4 + Ti: no products of lower energy found
3 NbBr5 + 5 Bi → 4 BiBr + BiBr3 + Nb3Br8   -1.74 ± 0.5 eV
BeS + HgS: no products of lower energy found
3 SnSe2 + 4 Pm → 3 Sn + 2 Pm2Se3   -18.45 ± 0.5 eV

Tl2O + Ag: no products of lower energy found

Tl2O + Sm2O3: no products of lower energy found

GeI4 + CoI2: no products of lower energy found

# Crystal structures of TlPO4 (±7 meV/atom)

A) Cmcm, 76.2 Å³ per formula unit, energy above the lowest 0 meV/atom; a = 5.396 Å, b = 8.016 Å, c = 7.044 Å
   Tl (0.500, 0.500, 0.500): 6 O at 2.11–2.28 Å
   P (0.500, 0.855, 0.250): 4 O at 1.52–1.56 Å
   O (0.500, 0.243, 0.565): 1 P at 1.52 Å, 1 Tl at 2.11 Å
   O (0.735, 0.032, 0.750): 1 P at 1.56 Å, 2 Tl at 2.28 Å

B) Pbcn, 66.7 Å³ per formula unit, energy above the lowest 45 meV/atom; a = 4.472 Å, b = 12.680 Å, c = 4.701 Å
   Tl (0.500, 0.875, 0.250): 8 O at 2.18–2.67 Å
   P (0.500, 0.617, 0.250): 4 O at 1.54 Å
   O (0.737, 0.552, 0.092): 1 P at 1.54 Å, 2 Tl at 2.19–2.63 Å
   O (0.661, 0.689, 0.465): 1 P at 1.54 Å, 2 Tl at 2.18–2.67 Å

# Crystal structures of TlP (±1.3 kJ/mol)

A) P6_3mc, 52.8 Å³ per formula unit, relative energy 1.7 kJ/mol
   Tl: 4 P at 2.58 Å
   P: 4 Tl at 2.58 Å

B) F-43m, 52.8 Å³ per formula unit, relative energy 0.0 kJ/mol
   Tl: 4 P at 2.58 Å
   P: 4 Tl at 2.58 Å